Relaxed crystal structures (calculated, machine-learned potential, ±5 kJ/mol per atom)

### LiZrRh2
Space group Fm-3m (No. 225), 16 atoms in the conventional cell
Cell: a = 6.194 Å
Li ×4 at 0.0000 0.0000 0.0000
Zr ×4 at 0.5000 0.5000 0.5000
Rh ×8 at 0.7500 0.2500 0.2500
Volume 59.4 Å³ per formula unit, formation energy -233 kJ/mol

### MgMn3TiO8
Space group Cm (No. 8), 26 atoms in the conventional cell
Cell: a = 10.444 Å, b = 5.736 Å, c = 5.750 Å, β = 122.97 °
Mg ×2 at 0.2213 0.0000 0.7939
Ti ×2 at 0.0878 0.5000 0.9279
Mn ×2 at 0.0883 0.5000 0.4107
Mn ×4 at 0.3380 0.2546 0.4130
O ×4 at 0.0863 0.2739 0.6607
O ×2 at 0.3555 0.0000 0.6528
O ×2 at 0.3610 0.0000 0.2089
O ×2 at 0.3030 0.5000 0.6028
O ×2 at 0.3128 0.5000 0.1704
O ×4 at 0.0858 0.7193 0.1675
Volume 144.5 Å³ per formula unit, formation energy -2988 kJ/mol

### Cu2H6C3N4O
Space group P2_1/c (No. 14), 64 atoms in the conventional cell
Cell: a = 11.740 Å, b = 8.376 Å, c = 7.592 Å, β = 97.54 °
Cu ×4 at 0.5681 0.3966 0.1287
Cu ×4 at 0.8958 0.2106 0.8218
H ×4 at 0.3001 0.9514 0.8873
H ×4 at 0.3839 0.1080 0.8595
H ×4 at 0.2640 0.1347 0.9527
H ×4 at 0.2557 0.0951 0.7370
H ×4 at 0.1246 0.3473 0.9770
H ×4 at 0.1134 0.2188 0.1162
C ×4 at 0.5434 0.5906 0.2398
C ×4 at 0.9655 0.0151 0.7686
C ×4 at 0.7713 0.2717 0.9436
N ×4 at 0.4768 0.2061 0.1831
N ×4 at 0.9890 0.3965 0.7636
N ×4 at 0.6943 0.3127 0.0155
N ×4 at 0.3012 0.0707 0.8595
O ×4 at 0.1701 0.2797 0.0626
Volume 185.0 Å³ per formula unit, formation energy -248 kJ/mol

### Mg16WAl12
Space group R3m (No. 160), 87 atoms in the conventional cell
Cell: a = 14.438 Å, c = 9.358 Å
Mg ×3 at 0.0000 0.0000 0.0103
Mg ×9 at 0.2140 0.4280 0.7786
Mg ×9 at 0.9082 0.8164 0.5105
Mg ×9 at 0.1321 0.2641 0.5492
Mg ×18 at 0.6825 0.6411 0.6369
Al ×9 at 0.0636 0.1271 0.2862
Al ×9 at 0.7954 0.5907 0.3939
Al ×18 at 0.8182 0.8178 0.8159
W ×3 at 0.0000 0.0000 0.7186
Volume 563.1 Å³ per formula unit, formation energy 82 kJ/mol

### Er10Ti6O27
Space group P1 (No. 1), 43 atoms in the conventional cell
Cell: a = 7.167 Å, b = 7.187 Å, c = 12.267 Å, α = 74.40 °, β = 74.06 °, γ = 61.04 °
Er ×1 at 0.4689 0.5638 0.9972
Er ×1 at 0.5054 0.0398 0.0131
Er ×1 at 0.7217 0.2372 0.2116
Er ×1 at 0.2203 0.7443 0.7630
Er ×1 at 0.2091 0.2428 0.2591
Er ×1 at 0.4830 0.0336 0.4921
Er ×1 at 0.7231 0.7229 0.2540
Er ×1 at 0.7414 0.7555 0.7225
Er ×1 at 0.2339 0.2444 0.7583
Er ×1 at 0.7374 0.2577 0.7267
Ti ×1 at 0.0111 0.0140 0.9985
Ti ×1 at 0.9794 0.9971 0.4858
Ti ×1 at 0.4705 0.4961 0.4907
Ti ×1 at 0.9781 0.5099 0.4853
Ti ×1 at 0.9749 0.5007 0.9881
Ti ×1 at 0.2372 0.7721 0.2605
O ×1 at 0.8129 0.3051 0.0215
O ×1 at 0.5110 0.5323 0.2856
O ×1 at 0.9432 0.4403 0.1564
O ×1 at 0.8048 0.9456 0.0967
O ×1 at 0.0023 0.0372 0.3030
O ×1 at 0.4006 0.9447 0.6753
O ×1 at 0.0868 0.2066 0.4523
O ×1 at 0.4046 0.9291 0.1958
O ×1 at 0.0111 0.0690 0.8387
O ×1 at 0.4268 0.3079 0.1103
O ×1 at 0.0662 0.6018 0.3122
O ×1 at 0.5560 0.0513 0.3144
O ×1 at 0.2792 0.3832 0.4975
O ×1 at 0.6944 0.5937 0.4472
O ×1 at 0.5600 0.5480 0.8162
O ×1 at 0.6894 0.7066 0.9905
O ×1 at 0.9359 0.4261 0.6459
O ×1 at 0.8390 0.7990 0.5209
O ×1 at 0.2213 0.8274 0.0967
O ×1 at 0.5688 0.0632 0.8123
O ×1 at 0.6836 0.2062 0.4858
O ×1 at 0.9650 0.9488 0.6458
O ×1 at 0.2602 0.7793 0.4362
O ×1 at 0.1920 0.2042 0.9557
O ×1 at 0.0165 0.5607 0.8131
O ×1 at 0.4204 0.4735 0.6502
O ×1 at 0.1404 0.6649 0.9548
Volume 524.6 Å³ per formula unit, formation energy -15175 kJ/mol

### LiCo2O4
Space group P2/m (No. 10), 7 atoms in the conventional cell
Cell: a = 4.814 Å, b = 2.792 Å, c = 5.038 Å, β = 110.05 °
Li ×1 at 0.0000 0.0000 0.0000
Co ×1 at 0.5000 0.0000 0.5000
Co ×1 at 0.0000 0.5000 0.5000
O ×2 at 0.7455 0.5000 0.7099
O ×2 at 0.7641 0.0000 0.2965
Volume 63.6 Å³ per formula unit, formation energy -963 kJ/mol

### Li3NbS4
Space group Cc (No. 9), 128 atoms in the conventional cell
Cell: a = 7.455 Å, b = 25.500 Å, c = 13.584 Å, β = 105.49 °
Li ×4 at 0.1203 0.8849 0.5156
Li ×4 at 0.6160 0.8866 0.5219
Li ×4 at 0.3762 0.8747 0.9960
Li ×4 at 0.2094 0.8468 0.2419
Li ×4 at 0.7213 0.7814 0.7054
Li ×4 at 0.7131 0.7359 0.1776
Li ×4 at 0.8004 0.7500 0.4352
Li ×4 at 0.3871 0.6296 0.5064
Li ×4 at 0.4672 0.0985 0.2551
Li ×4 at 0.5248 0.0278 0.7937
Li ×4 at 0.0379 0.9871 0.3193
Li ×4 at 0.8698 0.9966 0.0601
Nb ×4 at 0.0270 0.8702 0.7354
Nb ×4 at 0.4024 0.7530 0.4964
Nb ×4 at 0.7894 0.1198 0.7661
Nb ×4 at 0.4058 0.9992 0.0006
S ×4 at 0.4848 0.8880 0.1841
S ×4 at 0.2918 0.8313 0.8276
S ×4 at 0.9191 0.8221 0.5903
S ×4 at 0.4211 0.8259 0.5975
S ×4 at 0.9175 0.7996 0.3049
S ×4 at 0.1550 0.7982 0.0656
S ×4 at 0.6550 0.7929 0.0149
S ×4 at 0.4279 0.7774 0.3403
S ×4 at 0.3002 0.6352 0.3158
S ×4 at 0.9649 0.0822 0.6722
S ×4 at 0.8298 0.0692 0.9101
S ×4 at 0.3251 0.0717 0.9008
S ×4 at 0.1203 0.0508 0.1860
S ×4 at 0.5893 0.0512 0.4307
S ×4 at 0.1382 0.0464 0.4811
S ×4 at 0.5949 0.0303 0.1511
Volume 155.5 Å³ per formula unit, formation energy -961 kJ/mol

### CeCu4Sn
Space group P2_1 (No. 4), 24 atoms in the conventional cell
Cell: a = 5.189 Å, b = 9.010 Å, c = 8.872 Å, β = 90.43 °
Ce ×2 at 0.6340 0.9581 0.6305
Ce ×2 at 0.0997 0.4579 0.9010
Cu ×2 at 0.6432 0.2088 0.8641
Cu ×2 at 0.3762 0.2467 0.6217
Cu ×2 at 0.1337 0.1142 0.4091
Cu ×2 at 0.6370 0.1617 0.3752
Cu ×2 at 0.4196 0.9566 0.2507
Cu ×2 at 0.5991 0.4635 0.0541
Cu ×2 at 0.0878 0.1060 0.7961
Cu ×2 at 0.0924 0.8122 0.7952
Sn ×2 at 0.1113 0.8075 0.4186
Sn ×2 at 0.6247 0.7065 0.8880
Volume 103.7 Å³ per formula unit, formation energy -128 kJ/mol

* * *

Relaxed crystal structures (±0.05 eV/atom)

### Na2HoNb5O15
Space group Pc (No. 7), 46 atoms in the conventional cell
Cell: a = 3.995 Å, b = 12.357 Å, c = 12.360 Å, β = 90.04 °
Na ×2 at 0.3693 0.9147 0.3363; neighbours 4 O at 2.42–2.92 Å
Na ×2 at 0.3683 0.5866 0.6652; neighbours 4 O at 2.42–2.93 Å
Ho ×2 at 0.4235 0.7500 0.0001; neighbours 12 O at 2.33–3.09 Å
Nb ×2 at 0.9550 0.7502 0.5000; neighbours 6 O at 1.78–2.21 Å
Nb ×2 at 0.9783 0.8283 0.7884; neighbours 6 O at 1.83–2.20 Å
Nb ×2 at 0.9784 0.6717 0.2119; neighbours 6 O at 1.83–2.20 Å
Nb ×2 at 0.9784 0.5382 0.9218; neighbours 6 O at 1.83–2.20 Å
Nb ×2 at 0.9784 0.9617 0.0785; neighbours 6 O at 1.83–2.20 Å
O ×2 at 0.5247 0.8244 0.8096; neighbours 2 Nb at 1.83–2.20 Å, 1 Ho at 2.56 Å
O ×2 at 0.5247 0.6755 0.1902; neighbours 2 Nb at 1.83–2.20 Å, 1 Ho at 2.56 Å
O ×2 at 0.5249 0.5595 0.9257; neighbours 2 Nb at 1.83–2.20 Å, 1 Ho at 2.56 Å
O ×2 at 0.5248 0.9403 0.0742; neighbours 2 Nb at 1.83–2.20 Å, 1 Ho at 2.56 Å
O ×2 at 0.0283 0.4713 0.7786; neighbours 2 Nb at 1.96 Å, 1 Na at 2.42 Å
O ×2 at 0.0284 0.0286 0.2214; neighbours 2 Nb at 1.96 Å, 1 Na at 2.42 Å
O ×2 at 0.5084 0.7502 0.4998; neighbours 2 Nb at 1.78–2.21 Å, 2 Na at 2.92 Å
O ×2 at 0.0504 0.8812 0.9390; neighbours 2 Nb at 1.99–2.01 Å, 2 Ho at 2.33–3.08 Å
O ×2 at 0.0503 0.6186 0.0608; neighbours 2 Nb at 2.00 Å, 2 Ho at 2.33–3.08 Å
O ×2 at 0.0521 0.6885 0.8676; neighbours 2 Nb at 2.00 Å, 2 Ho at 2.34–3.09 Å
O ×2 at 0.0514 0.8112 0.1319; neighbours 2 Nb at 2.00 Å, 2 Ho at 2.33–3.08 Å
O ×2 at 0.0245 0.7477 0.6582; neighbours 2 Nb at 1.90–1.97 Å, 1 Na at 2.42 Å
O ×2 at 0.0248 0.7525 0.3416; neighbours 2 Nb at 1.90–1.98 Å, 1 Na at 2.43 Å
O ×2 at 0.0257 0.4081 0.0024; neighbours 2 Nb at 1.90–1.98 Å, 1 Na at 2.43 Å
O ×2 at 0.0252 0.0914 0.9973; neighbours 2 Nb at 1.90–1.98 Å, 1 Na at 2.42 Å
Volume 305.1 Å³ per formula unit, formation energy -2.892 eV/atom

### Tm3Ru
Space group Pnma (No. 62), 16 atoms in the conventional cell
Cell: a = 7.206 Å, b = 8.966 Å, c = 6.128 Å
Tm ×4 at 0.5385 0.2500 0.6286; neighbours 3 Ru at 2.69–3.76 Å, 12 Tm at 3.45–3.90 Å
Tm ×8 at 0.6764 0.0625 0.1625; neighbours 3 Ru at 2.80–3.10 Å, 11 Tm at 3.36–3.81 Å
Ru ×4 at 0.8826 0.2500 0.4571; neighbours 9 Tm at 2.69–3.76 Å
Volume 99.0 Å³ per formula unit, formation energy -0.318 eV/atom

### Zr5CrSb2
Space group I4/mcm (No. 140), 32 atoms in the conventional cell
Cell: a = 11.040 Å, c = 5.503 Å
Zr ×16 at 0.5747 0.7074 0.0000; neighbours 2 Cr at 2.80 Å, 4 Sb at 2.94–3.25 Å, 9 Zr at 3.21–3.61 Å
Zr ×4 at 0.5000 0.0000 0.2500; neighbours 10 Zr at 2.75–3.61 Å, 4 Sb at 2.89 Å
Cr ×4 at 0.5000 0.5000 0.2500; neighbours 2 Cr at 2.75 Å, 8 Zr at 2.80 Å
Sb ×8 at 0.6630 0.1630 0.0000; neighbours 10 Zr at 2.89–3.25 Å
Volume 167.7 Å³ per formula unit, formation energy -0.576 eV/atom

### CsSr2Ta3O10
Space group P4/mmm (No. 123), 16 atoms in the conventional cell
Cell: a = 3.926 Å, c = 15.306 Å
Cs ×1 at 0.0000 0.0000 0.5000; neighbours 8 O at 3.19 Å
Sr ×2 at 0.0000 0.0000 0.8556; neighbours 12 O at 2.59–2.96 Å
Ta ×1 at 0.5000 0.5000 0.0000; neighbours 6 O at 1.94–1.96 Å
Ta ×2 at 0.5000 0.5000 0.2818; neighbours 6 O at 1.77–2.37 Å
O ×2 at 0.5000 0.5000 0.6025; neighbours 1 Ta at 1.77 Å, 4 Cs at 3.19 Å
O ×4 at 0.0000 0.5000 0.7449; neighbours 2 Ta at 2.01 Å, 2 Sr at 2.59 Å
O ×2 at 0.5000 0.0000 0.0000; neighbours 2 Ta at 1.96 Å, 4 Sr at 2.96 Å
O ×2 at 0.5000 0.5000 0.1271; neighbours 2 Ta at 1.94–2.37 Å, 4 Sr at 2.79 Å
Volume 235.9 Å³ per formula unit, formation energy -3.220 eV/atom

### FePt2Cu
Space group P4/mmm (No. 123), 4 atoms in the conventional cell
Cell: a = 3.907 Å, c = 3.545 Å
Fe ×1 at 0.0000 0.0000 0.0000; neighbours 8 Pt at 2.64 Å, 4 Cu at 2.76 Å, 2 Fe at 3.55 Å
Cu ×1 at 0.5000 0.5000 0.0000; neighbours 8 Pt at 2.64 Å, 4 Fe at 2.76 Å
Pt ×2 at 0.0000 0.5000 0.5000; neighbours 4 Cu at 2.64 Å, 4 Fe at 2.64 Å, 4 Pt at 2.76 Å
Volume 54.1 Å³ per formula unit, formation energy -0.231 eV/atom

### Na2MnTi3Si4O22
Space group P1 (No. 1), 32 atoms in the conventional cell
Cell: a = 5.333 Å, b = 6.960 Å, c = 11.396 Å, α = 99.88 °, β = 94.81 °, γ = 90.87 °
Na ×1 at 0.6642 0.2681 0.3197; neighbours 7 O at 2.27–2.86 Å
Na ×1 at 0.1710 0.4909 0.2725; neighbours 8 O at 2.33–2.68 Å
Ti ×1 at 0.2824 0.1604 0.0322; neighbours 6 O at 1.78–2.37 Å
Ti ×1 at 0.5547 0.0619 0.5647; neighbours 6 O at 1.84–2.05 Å
Ti ×1 at 0.6461 0.7730 0.2796; neighbours 6 O at 1.81–2.14 Å, 1 Mn at 2.86 Å
Mn ×1 at 0.1910 0.9844 0.2839; neighbours 6 O at 1.86–2.04 Å, 1 Ti at 2.86 Å
Si ×1 at 0.0464 0.7831 0.5155; neighbours 4 O at 1.59–1.68 Å
Si ×1 at 0.0867 0.3196 0.5074; neighbours 4 O at 1.59–1.64 Å
Si ×1 at 0.7916 0.4543 0.0557; neighbours 4 O at 1.60–1.63 Å
Si ×1 at 0.8237 0.8744 0.0335; neighbours 4 O at 1.58–1.67 Å
O ×1 at 0.3444 0.2718 0.5765; neighbours 1 Si at 1.59 Å, 1 Ti at 1.85 Å
O ×1 at 0.8578 0.9298 0.1809; neighbours 1 Si at 1.65 Å, 1 Mn at 2.04 Å, 1 Ti at 2.08 Å, 1 Na at 2.86 Å
O ×1 at 0.4984 0.6280 0.7519; neighbours 1 O at 1.21 Å
O ×1 at 0.5603 0.9674 0.9789; neighbours 1 Si at 1.67 Å, 1 Ti at 2.07 Å
O ×1 at 0.2966 0.8932 0.5822; neighbours 1 Si at 1.59 Å, 1 Ti at 1.84 Å
O ×1 at 0.0791 0.2207 0.3652; neighbours 1 Si at 1.64 Å, 1 Mn at 1.88 Å, 2 Na at 2.27–2.37 Å
O ×1 at 0.7922 0.8562 0.5739; neighbours 1 Si at 1.61 Å, 1 Ti at 1.94 Å
O ×1 at 0.2976 0.6075 0.7906; neighbours 1 O at 1.21 Å
O ×1 at 0.7560 0.5249 0.1976; neighbours 1 Si at 1.63 Å, 1 Ti at 1.94 Å, 2 Na at 2.33–2.51 Å
O ×1 at 0.3291 0.1446 0.1865; neighbours 1 Ti at 1.78 Å, 1 Mn at 1.89 Å, 2 Na at 2.30–2.62 Å
O ×1 at 0.2667 0.1588 0.8238; neighbours 1 Ti at 2.37 Å
O ×1 at 0.5749 0.2942 0.9966; neighbours 1 Si at 1.61 Å, 1 Ti at 1.91 Å
O ×1 at 0.5664 0.5868 0.3760; neighbours 1 Ti at 1.90 Å, 2 Na at 2.28–2.36 Å
O ×1 at 0.3413 0.7732 0.1961; neighbours 1 Ti at 1.81 Å, 1 Mn at 1.86 Å, 1 Na at 2.47 Å
O ×1 at 0.8320 0.2380 0.5509; neighbours 1 Si at 1.61 Å, 1 Ti at 1.94 Å, 1 Na at 2.75 Å
O ×1 at 0.0725 0.5503 0.5029; neighbours 2 Si at 1.61 Å, 1 Na at 2.68 Å
O ×1 at 0.0531 0.9577 0.9760; neighbours 1 Si at 1.58 Å, 1 Ti at 1.84 Å
O ×1 at 0.0115 0.8256 0.3745; neighbours 1 Si at 1.68 Å, 1 Mn at 1.93 Å, 1 Ti at 2.14 Å, 1 Na at 2.61 Å
O ×1 at 0.7819 0.1192 0.7220; neighbours 1 Ti at 2.05 Å
O ×1 at 0.4982 0.9904 0.3817; neighbours 1 Mn at 1.90 Å, 2 Ti at 1.96–2.05 Å, 1 Na at 2.35 Å
O ×1 at 0.7673 0.6449 0.9921; neighbours 2 Si at 1.60–1.62 Å
O ×1 at 0.0677 0.3678 0.0464; neighbours 1 Si at 1.60 Å, 1 Ti at 1.85 Å, 1 Na at 2.58 Å
Volume 415.1 Å³ per formula unit, formation energy -2.165 eV/atom

### PtSi3P2
Space group P1 (No. 1), 12 atoms in the conventional cell
Cell: a = 4.847 Å, b = 5.471 Å, c = 8.042 Å, α = 91.49 °, β = 93.51 °, γ = 108.09 °
Si ×1 at 0.6682 0.6084 0.0728; neighbours 3 P at 2.25–2.28 Å, 1 Pt at 2.35 Å
Si ×1 at 0.1759 0.7548 0.8042; neighbours 1 P at 2.31 Å, 1 Si at 2.36 Å, 2 Pt at 2.40 Å
Si ×1 at 0.6667 0.9621 0.7549; neighbours 2 Si at 2.34–2.36 Å, 2 Pt at 2.44 Å
Si ×1 at 0.5633 0.3322 0.6700; neighbours 2 P at 2.28–2.32 Å, 1 Si at 2.34 Å, 1 Pt at 2.37 Å
Si ×1 at 0.3532 0.0245 0.2329; neighbours 3 P at 2.25–2.28 Å, 1 Pt at 2.42 Å
Si ×1 at 0.0564 0.4530 0.3974; neighbours 3 P at 2.23–2.26 Å, 1 Pt at 2.38 Å
P ×1 at 0.1917 0.1178 0.4802; neighbours 3 Si at 2.23–2.28 Å, 1 Pt at 2.42 Å
P ×1 at 0.2931 0.3962 0.8857; neighbours 3 Si at 2.28–2.32 Å, 1 Pt at 2.44 Å
P ×1 at 0.4956 0.6918 0.3183; neighbours 3 Si at 2.25–2.28 Å, 1 Pt at 2.48 Å
P ×1 at 0.7958 0.2701 0.1623; neighbours 3 Si at 2.24–2.27 Å, 1 Pt at 2.42 Å
Pt ×1 at 0.8523 0.7163 0.5579; neighbours 4 Si at 2.37–2.44 Å, 2 P at 2.42–2.48 Å
Pt ×1 at 0.9999 0.9987 0.0011; neighbours 4 Si at 2.35–2.44 Å, 2 P at 2.42–2.44 Å
Volume 101.1 Å³ per formula unit, formation energy -0.429 eV/atom

### RbLaSiS4
Space group Pnma (No. 62), 28 atoms in the conventional cell
Cell: a = 17.053 Å, b = 6.577 Å, c = 6.522 Å
Rb ×4 at 0.2835 0.7500 0.9694; neighbours 9 S at 3.37–4.23 Å
La ×4 at 0.0249 0.7500 0.7874; neighbours 9 S at 2.89–3.87 Å
Si ×4 at 0.4083 0.2500 0.7842; neighbours 4 S at 2.09–2.13 Å
S ×8 at 0.6109 0.4976 0.4104; neighbours 1 Si at 2.12 Å, 2 La at 2.94–2.96 Å, 2 Rb at 3.47 Å
S ×4 at 0.1656 0.7500 0.5401; neighbours 1 Si at 2.09 Å, 1 La at 2.89 Å, 4 Rb at 3.43–4.23 Å
S ×4 at 0.4706 0.7500 0.1358; neighbours 1 Si at 2.13 Å, 4 La at 2.91–3.87 Å, 1 Rb at 3.37 Å
Volume 182.9 Å³ per formula unit, formation energy -1.710 eV/atom